Crystal structures (calculated, ±3 kJ/mol per atom)

Rb3CdB5O10
Space group P2_1/c (No. 14), 76 atoms in the conventional cell
Cell: a = 7.906 Å, b = 19.901 Å, c = 8.339 Å, β = 121.72 °
Rb ×4 at 0.3451 0.4205 0.3526; neighbours 9 O at 2.79–3.72 Å
Rb ×4 at 0.3251 0.4357 0.7895; neighbours 9 O at 2.79–3.73 Å
Rb ×4 at 0.7339 0.2456 0.5257; neighbours 8 O at 2.73–3.29 Å
Cd ×4 at 0.8420 0.3957 0.3307; neighbours 4 O at 2.13–2.20 Å
B ×4 at 0.8259 0.4219 0.9653; neighbours 3 O at 1.34–1.41 Å
B ×4 at 0.8295 0.4247 0.6723; neighbours 3 O at 1.34–1.41 Å
B ×4 at 0.1593 0.2818 0.4851; neighbours 3 O at 1.34–1.41 Å
B ×4 at 0.0402 0.3390 0.9199; neighbours 4 O at 1.46 Å
B ×4 at 0.4033 0.3094 0.1095; neighbours 3 O at 1.33–1.41 Å
O ×4 at 0.7583 0.4478 0.0694; neighbours 1 B at 1.34 Å, 1 Cd at 2.18 Å, 2 Rb at 2.83–2.97 Å
O ×4 at 0.1260 0.3480 0.4700; neighbours 1 B at 1.34 Å, 1 Cd at 2.13 Å, 2 Rb at 2.80–2.87 Å
O ×4 at 0.2517 0.3553 0.0203; neighbours 2 B at 1.37–1.46 Å, 2 Rb at 2.79 Å
O ×4 at 0.3580 0.2405 0.0853; neighbours 2 B at 1.41 Å, 3 Rb at 3.27–3.72 Å
O ×4 at 0.7773 0.4571 0.5112; neighbours 1 B at 1.34 Å, 1 Cd at 2.20 Å, 4 Rb at 3.03–3.71 Å
O ×4 at 0.2432 0.5515 0.2158; neighbours 2 B at 1.41 Å, 3 Rb at 2.79–3.45 Å
O ×4 at 0.0105 0.2659 0.9081; neighbours 2 B at 1.38–1.47 Å, 2 Rb at 2.79–2.84 Å
O ×4 at 0.9549 0.1315 0.5242; neighbours 2 B at 1.37–1.47 Å, 2 Rb at 2.87–3.03 Å
O ×4 at 0.5912 0.3283 0.2203; neighbours 1 B at 1.33 Å, 1 Cd at 2.16 Å, 4 Rb at 2.73–3.73 Å
O ×4 at 0.9442 0.3677 0.7289; neighbours 2 B at 1.37–1.47 Å, 2 Rb at 2.93–3.09 Å
Volume 279.1 Å³ per formula unit, formation energy -4599 kJ/mol

RbCr5Se8
Space group C2/m (No. 12), 28 atoms in the conventional cell
Cell: a = 18.720 Å, b = 3.638 Å, c = 9.009 Å, β = 104.64 °
Rb ×2 at 0.5000 0.0000 0.0000; neighbours 10 Se at 3.49–3.69 Å
Cr ×2 at 0.0000 0.0000 0.5000; neighbours 6 Se at 2.50–2.52 Å
Cr ×4 at 0.2956 0.0000 0.1663; neighbours 6 Se at 2.48–2.60 Å
Cr ×4 at 0.1590 0.5000 0.4821; neighbours 6 Se at 2.48–2.62 Å
Se ×4 at 0.2395 0.0000 0.6581; neighbours 5 Cr at 2.53–2.62 Å
Se ×4 at 0.4257 0.0000 0.3424; neighbours 4 Cr at 2.50–2.55 Å, 1 Rb at 3.69 Å
Se ×4 at 0.4133 0.5000 0.6731; neighbours 3 Cr at 2.48–2.52 Å, 2 Rb at 3.49 Å
Se ×4 at 0.3302 0.5000 0.0090; neighbours 3 Cr at 2.48 Å, 2 Rb at 3.68 Å
Volume 296.8 Å³ per formula unit, formation energy -1156 kJ/mol

CaBi2O4
Space group P-1 (No. 2), 28 atoms in the conventional cell
Cell: a = 3.509 Å, b = 10.400 Å, c = 12.031 Å, α = 86.25 °, β = 84.67 °, γ = 80.83 °
Ca ×2 at 0.0301 0.2169 0.6439; neighbours 6 O at 2.27–2.70 Å
Ca ×2 at 0.1967 0.7572 0.8525; neighbours 8 O at 2.38–2.78 Å
Bi ×2 at 0.7750 0.4315 0.8858; neighbours 5 O at 2.13–2.63 Å
Bi ×2 at 0.3082 0.0978 0.3885; neighbours 5 O at 2.10–2.86 Å
Bi ×2 at 0.2798 0.5713 0.6259; neighbours 5 O at 2.12–2.84 Å
Bi ×2 at 0.2354 0.0714 0.8841; neighbours 4 O at 2.08–2.49 Å
O ×2 at 0.6075 0.8951 0.9230; neighbours 2 Bi at 2.13–2.49 Å, 2 Ca at 2.43 Å
O ×2 at 0.8788 0.4377 0.6302; neighbours 2 Bi at 2.12–2.33 Å, 1 Ca at 2.27 Å
O ×2 at 0.8057 0.0322 0.2753; neighbours 3 Bi at 2.16–2.53 Å, 2 Ca at 2.59–2.70 Å
O ×2 at 0.7147 0.4640 0.1983; neighbours 3 Bi at 2.13–2.36 Å, 1 Ca at 2.38 Å
O ×2 at 0.6890 0.6084 0.9710; neighbours 3 Bi at 2.13–2.63 Å, 2 Ca at 2.59–2.78 Å
O ×2 at 0.5911 0.1864 0.5129; neighbours 2 Bi at 2.20–2.86 Å, 2 Ca at 2.37–2.40 Å
O ×2 at 0.4740 0.8011 0.2190; neighbours 1 Bi at 2.08 Å, 2 Ca at 2.33–2.48 Å
O ×2 at 0.7744 0.7267 0.7085; neighbours 3 Bi at 2.10–2.84 Å, 2 Ca at 2.45–2.54 Å
Volume 107.8 Å³ per formula unit, formation energy -1182 kJ/mol


Crystal structures (±5 kJ/mol per atom)

### Rb4CdCl6
Space group R-3c (No. 167), 66 atoms in the conventional cell
Cell: a = 12.289 Å, c = 15.400 Å
Rb ×6 at 0.3333 0.6667 0.4167; neighbours 6 Cl at 3.17 Å
Rb ×18 at 0.0000 0.3736 0.2500; neighbours 8 Cl at 3.29–3.43 Å
Cd ×6 at 0.3333 0.6667 0.1667; neighbours 6 Cl at 2.64 Å
Cl ×36 at 0.8403 0.8123 0.0990; neighbours 1 Cd at 2.64 Å, 5 Rb at 3.17–3.43 Å
Volume 335.7 Å³ per formula unit, formation energy -2180 kJ/mol
Same arrangement of atoms: Rb4PbBr6, Ba4HfO6, K4CdCl6, Ba4PtO6

---

### Fe4C
Space group Cm (No. 8), 10 atoms in the conventional cell
Cell: a = 8.131 Å, b = 2.626 Å, c = 5.900 Å, β = 126.34 °
Fe ×2 at 0.2006 0.0000 0.6295; neighbours 2 C at 1.93 Å, 11 Fe at 2.42–2.65 Å
Fe ×2 at 0.8403 0.0000 0.4251; neighbours 1 C at 2.38 Å, 11 Fe at 2.42–2.66 Å
Fe ×2 at 0.9540 0.5000 0.1683; neighbours 2 C at 2.01 Å, 11 Fe at 2.48–2.66 Å
Fe ×2 at 0.1019 0.5000 0.9023; neighbours 3 C at 2.01–2.55 Å, 11 Fe at 2.48–2.66 Å
C ×2 at 0.4034 0.5000 0.8747; neighbours 8 Fe at 1.93–2.55 Å
Volume 50.7 Å³ per formula unit, formation energy 105 kJ/mol


Polymorphs of Rb2Cd2S3O12 (±12 kJ/mol)

1) P1, 282.2 Å³ per formula unit, relative energy 442.7 kJ/mol
   Rb: 12 to 15 O at 2.76–3.75 Å
   Cd: 5 to 6 O at 2.15–2.41 Å
   S: 3 to 4 O at 1.44–1.65 Å
   O: 0 to 1 S at 1.44–1.65 Å, 0 to 1 Cd at 2.15–2.41 Å, 1 to 3 Rb at 2.76–3.75 Å, 0 to 1 O at 1.47 Å

2) P2_13, 274.8 Å³ per formula unit, relative energy 0.0 kJ/mol
   Rb: 12 to 15 O at 2.97–3.65 Å
   Cd: 6 O at 2.23–2.29 Å
   S: 4 O at 1.46 Å
   O: 1 S at 1.46 Å, 1 Cd at 2.23–2.29 Å, 1 to 3 Rb at 2.97–3.65 Å

3) P2_1, 275.5 Å³ per formula unit, relative energy 231.8 kJ/mol
   Rb: 12 to 13 O at 2.72–3.76 Å
   Cd: 5 to 6 O at 2.17–2.41 Å
   S: 3 to 4 O at 1.45–1.56 Å
   O: 0 to 1 S at 1.45–1.56 Å, 0 to 1 Cd at 2.17–2.41 Å, 1 to 3 Rb at 2.72–3.76 Å, 0 to 1 O at 1.47 Å

4) P2_1, 278.4 Å³ per formula unit, relative energy 304.1 kJ/mol
   Rb: 10 to 14 O at 2.66–3.74 Å
   Cd: 5 to 6 O at 2.18–2.41 Å
   S: 3 to 4 O at 1.46–1.53 Å
   O: 0 to 1 S at 1.46–1.53 Å, 0 to 1 Cd at 2.18–2.41 Å, 1 to 3 Rb at 2.66–3.74 Å